Reactions of solids, 0 K (computed, machine-learned potential)

3 Li2O + Al2S3 ⟶ 3 Li2S + Al2O3   -6.06 ± 0.3 eV
2 ScBr3 + Y2O3 ⟶ Sc2O3 + 2 YBr3   -2.53 ± 0.2 eV
Al2O3 + 2 YCl3 ⟶ 2 AlCl3 + Y2O3   3.89 ± 0.2 eV
Na2S + Cs2Se ⟶ Na2Se + Cs2S   0.18 ± 0.18 eV
6 RbCl + Ga2O3 ⟶ 3 Rb2O + 2 GaCl3   17.61 ± 0.3 eV
Ga2O3 + Lu2Se3 ⟶ Ga2Se3 + Lu2O3   -1.60 ± 0.3 eV
3 MgO + 2 ScF3 ⟶ 3 MgF2 + Sc2O3   -1.95 ± 0.2 eV
3 Rb2Te + Gd2O3 ⟶ 3 Rb2O + Gd2Te3   11.35 ± 0.4 eV
2 Cs2O + HfF4 ⟶ 4 CsF + HfO2   -7.50 ± 0.18 eV
3 BeSe + 2 GdN ⟶ Be3N2 + Gd2Se3   -3.74 ± 0.3 eV

---

2 Li2O + ZrSe2 -> 2 Li2Se + ZrO2   -71 ± 6 kcal/mol
2 Mg3N2 + 3 HfF4 -> 6 MgF2 + Hf3N4   -300 ± 20 kcal/mol
3 BaSe + Ga2O3 -> 3 BaO + Ga2Se3   112 ± 8 kcal/mol
2 NaCl + Rb2Te -> Na2Te + 2 RbCl   -7 ± 5 kcal/mol
4 YI3 + 3 ZrF4 -> 4 YF3 + 3 ZrI4   -36 ± 5 kcal/mol
3 Na2S + 2 LaF3 -> 6 NaF + La2S3   -23 ± 9 kcal/mol
3 BeCl2 + 2 ScBr3 -> 3 BeBr2 + 2 ScCl3   -10 ± 3 kcal/mol
2 CsBr + BaI2 -> 2 CsI + BaBr2   -8 ± 1.2 kcal/mol
Y2Te3 + 2 NdBr3 -> 2 YBr3 + Nd2Te3   -1 ± 9 kcal/mol
Gd2Se3 + Lu2Te3 -> Gd2Te3 + Lu2Se3   -2 ± 7 kcal/mol

---

Li2O + CdS -> Li2S + CdO   12 ± 3 kcal/mol
6 RbF + La2Se3 -> 3 Rb2Se + 2 LaF3   -19 ± 12 kcal/mol
3 CaSe + 2 YCl3 -> 3 CaCl2 + Y2Se3   -21 ± 10 kcal/mol
BeI2 + BaTe -> BeTe + BaI2   -24 ± 3 kcal/mol
2 Mg3N2 + 3 ZrS2 -> 6 MgS + Zr3N4   -184 ± 15 kcal/mol
2 AgBr + CaS -> Ag2S + CaBr2   -9 ± 3 kcal/mol

---

2 Li2O + ZrS2 = 2 Li2S + ZrO2
Formation energies (eV): Li2O -6.229; ZrS2 -5.228; Li2S -4.634; ZrO2 -11.399.
ΔE = 2×(-4.634) + 1×(-11.399) − 2×(-6.229) − 1×(-5.228) ≈ -2.98 ± 0.2 eV

3 KI + ScBr3 = 3 KBr + ScI3
Formation energies (eV): KI -3.4070; ScBr3 -7.3696; KBr -4.0104; ScI3 -5.1956.
ΔE = 3×(-4.0104) + 1×(-5.1956) − 3×(-3.4070) − 1×(-7.3696) ≈ 0.36 ± 0.07 eV

2 LaCl3 + Gd2Te3 = La2Te3 + 2 GdCl3
Formation energies (eV): LaCl3 -11.15; Gd2Te3 -8.19; La2Te3 -9.14; GdCl3 -10.53.
ΔE = 1×(-9.14) + 2×(-10.53) − 2×(-11.15) − 1×(-8.19) = 0.29 ± 0.4 eV

K2Se + 2 AgF = 2 KF + Ag2Se
Formation energies (eV): K2Se -3.84; AgF -2.12; KF -5.89; Ag2Se -0.43.
ΔE = 2×(-5.89) + 1×(-0.43) − 1×(-3.84) − 2×(-2.12) = -4.13 ± 0.2 eV

---

Average Na voltages between lowest structures, 0 K (±0.17 V)

| composition without Na | step | Na per unit of it | voltage against Na metal (V) |
| --- | --- | --- | --- |
| Li3FeO4 | Li3FeO4 to Na2Li3FeO4 | 0 to 2 | 2.24 |
| Li3Mn2C2P2O14 | Li3Mn2C2P2O14 to Na3Li3Mn2C2P2O14 | 0 to 3 | 3.69 |
| Li5Fe2C2P2O14 | Li5Fe2C2P2O14 to NaLi5Fe2C2P2O14 | 0 to 1 | 2.72 |
| Li5Mn2C2P2O14 | Li5Mn2C2P2O14 to NaLi5Mn2C2P2O14 | 0 to 1 | 3.55 |

---

Crystal structures of Li2O2 (±7 meV/atom)

a) P6_3/mmc, 31.6 Å³ per formula unit, relative energy 0 meV/atom; a = 3.102 Å, c = 7.575 Å
   Li (0.000, 0.000, 0.000): 6 O at 2.12 Å
   Li (0.333, 0.667, 0.250): 6 O at 1.95 Å
   O (0.333, 0.667, 0.649): 1 O at 1.53 Å, 6 Li at 1.95–2.12 Å

b) P6_3/mmc, 35.7 Å³ per formula unit, relative energy 157 meV/atom; a = 3.259 Å, c = 7.770 Å
   Li (0.333, 0.667, 0.896): 4 O at 1.92–2.00 Å
   O (0.333, 0.667, 0.153): 1 O at 1.50 Å, 4 Li at 1.92–2.00 Å

c) R-3m, 32.4 Å³ per formula unit, relative energy 510 meV/atom; a = 2.630 Å, c = 8.113 Å
   Li (0.667, 0.333, 0.833): 6 O at 2.03 Å
   O (0.000, 0.000, 0.000): 6 Li at 2.03 Å

d) P4/mmm, 28.8 Å³ per formula unit, relative energy 511 meV/atom; a = 2.661 Å, c = 2.034 Å
   Li (0.000, 0.000, 0.000): 8 O at 2.14 Å
   O (0.500, 0.500, 0.500): 8 Li at 2.14 Å

---

Relaxed crystal structures (±0.05 eV/atom)

LiFeH2PO5
Space group Pca2_1 (No. 29), 80 atoms in the conventional cell
Cell: a = 16.835 Å, b = 5.060 Å, c = 9.761 Å
Li ×4 at 0.6952 0.4629 0.1508; neighbours 4 O at 1.92–2.00 Å
Li ×4 at 0.9477 0.0918 0.4203; neighbours 4 O at 1.92–2.02 Å
Fe ×4 at 0.5038 0.4797 0.1752; neighbours 4 O at 1.98–2.05 Å
Fe ×4 at 0.2569 0.9275 0.3908; neighbours 4 O at 1.97–2.06 Å
P ×4 at 0.0954 0.0102 0.2305; neighbours 4 O at 1.53–1.55 Å
P ×4 at 0.3468 0.4296 0.3413; neighbours 4 O at 1.53 Å
H ×4 at 0.3759 0.0733 0.9945; neighbours 1 O at 0.98 Å
H ×4 at 0.3708 0.5808 0.0686; neighbours 1 O at 0.98 Å
H ×4 at 0.3135 0.1879 0.1010; neighbours 1 O at 0.99 Å
H ×4 at 0.0676 0.7016 0.4620; neighbours 1 O at 0.99 Å
O ×4 at 0.4220 0.5516 0.0241; neighbours 2 H at 0.98 Å, 1 Fe at 2.05 Å
O ×4 at 0.3245 0.0400 0.0378; neighbours 2 H at 0.98 Å, 1 Fe at 2.06 Å
O ×4 at 0.0499 0.8617 0.1165; neighbours 1 P at 1.55 Å, 1 Li at 1.93 Å, 1 Fe at 1.98 Å
O ×4 at 0.1024 0.3048 0.1944; neighbours 1 P at 1.54 Å, 1 Fe at 1.99 Å, 1 Li at 2.00 Å
O ×4 at 0.8014 0.5538 0.2059; neighbours 1 P at 1.53 Å, 1 Li at 1.92 Å
O ×4 at 0.1791 0.8877 0.2409; neighbours 1 P at 1.54 Å, 1 Fe at 1.97 Å, 1 Li at 2.00 Å
O ×4 at 0.9296 0.4427 0.3273; neighbours 1 P at 1.54 Å, 1 Fe at 1.98 Å, 1 Li at 2.02 Å
O ×4 at 0.0510 0.9734 0.3658; neighbours 1 P at 1.53 Å, 1 Li at 1.92 Å
O ×4 at 0.3558 0.1376 0.3834; neighbours 1 P at 1.54 Å, 1 Li at 1.97 Å, 1 Fe at 1.98 Å
O ×4 at 0.3009 0.5807 0.4532; neighbours 1 P at 1.54 Å, 1 Li at 1.94 Å, 1 Fe at 2.00 Å
Volume 103.9 Å³ per formula unit, formation energy -1.962 eV/atom

---

Li3V4P6O24
Space group P1 (No. 1), 74 atoms in the conventional cell
Cell: a = 8.303 Å, b = 8.512 Å, c = 11.757 Å, α = 90.31 °, β = 90.66 °, γ = 90.26 °
Li: neighbours 4 to 5 O at 1.90–2.44 Å
V: neighbours 6 O at 1.73–2.10 Å
P: neighbours 4 O at 1.50–1.60 Å
O: neighbours 1 P at 1.50–1.60 Å, 1 V at 1.73–2.10 Å, 0 to 2 Li at 1.90–2.44 Å
Volume 415.4 Å³ per formula unit, formation energy -2.544 eV/atom

---

LiBa6IrNb2Cl2O12
Space group Cm (No. 8), 48 atoms in the conventional cell
Cell: a = 10.711 Å, b = 5.769 Å, c = 14.921 Å, β = 93.45 °
Ba ×2 at 0.6964 0.0000 0.6213; neighbours 3 O at 2.36–2.81 Å, 4 Cl at 3.04–3.56 Å
Ba ×2 at 0.6786 0.0000 0.2056; neighbours 9 O at 2.57–3.30 Å, 1 Cl at 3.15 Å
Ba ×2 at 0.8431 0.5000 0.3579; neighbours 3 O at 2.48–2.53 Å, 4 Cl at 3.44–3.82 Å
Ba ×2 at 0.8396 0.5000 0.0740; neighbours 12 O at 2.85–3.45 Å
Ba ×2 at 0.6475 0.0000 0.9425; neighbours 11 O at 2.79–3.37 Å
Ba ×2 at 0.7906 0.5000 0.8006; neighbours 9 O at 2.43–3.57 Å, 1 Cl at 3.30 Å
Li ×2 at 0.5034 0.0000 0.7270; neighbours 2 O at 1.75 Å, 1 Cl at 2.47 Å
Nb ×2 at 0.9964 0.0000 0.1838; neighbours 6 O at 1.87–2.24 Å, 1 Ir at 2.79 Å
Nb ×2 at 0.9915 0.0000 0.8161; neighbours 6 O at 1.86–2.21 Å, 1 Ir at 2.69 Å
Ir ×2 at 0.9934 0.0000 0.9966; neighbours 6 O at 2.05–2.07 Å, 2 Nb at 2.69–2.79 Å
Cl ×2 at 0.8640 0.5000 0.5887; neighbours 1 Li at 2.47 Å, 5 Ba at 3.30–3.56 Å
Cl ×2 at 0.6947 0.0000 0.4173; neighbours 5 Ba at 3.04–3.82 Å
O ×4 at 0.5651 0.7356 0.0883; neighbours 1 Ir at 2.05 Å, 1 Nb at 2.13 Å, 4 Ba at 2.57–3.26 Å
O ×4 at 0.9085 0.2451 0.2352; neighbours 1 Nb at 1.89 Å, 4 Ba at 2.48–3.30 Å
O ×4 at 0.5815 0.7387 0.7525; neighbours 1 Li at 1.75 Å, 1 Nb at 1.96 Å, 4 Ba at 2.69–3.57 Å
O ×2 at 0.6488 0.5000 0.2523; neighbours 1 Nb at 1.87 Å, 4 Ba at 2.53–3.45 Å
O ×4 at 0.9256 0.7584 0.9041; neighbours 1 Ir at 2.06 Å, 1 Nb at 2.07 Å, 4 Ba at 2.54–3.37 Å
O ×2 at 0.8409 0.0000 0.7473; neighbours 1 Nb at 1.86 Å, 3 Ba at 2.36–3.05 Å
O ×2 at 0.6467 0.5000 0.9201; neighbours 1 Ir at 2.06 Å, 1 Nb at 2.21 Å, 4 Ba at 2.43–3.00 Å
O ×2 at 0.8413 0.0000 0.0761; neighbours 1 Ir at 2.07 Å, 1 Nb at 2.24 Å, 4 Ba at 2.68–2.88 Å
Volume 460.2 Å³ per formula unit, formation energy -2.748 eV/atom

---

Median bond lengths in relaxed crystals

bond: Li–O, Na–O, K–O, Rb–O, Cs–O
neighbours: 6, 6, 6, 6, 6
average length, median (Å): 2.11, 2.44, 2.75, 2.91, 3.10
average length, middle 80% (Å): 2.06–2.19, 2.36–2.52, 2.30–2.87, 2.81–3.02, 2.97–3.28
crystals: 3348, 4932, 358, 95, 47
example: Li2NiMnV4O12, Na7Ca2Zn2P3S3O24, KPO3, Rb2PbO3, CsTmO2

---

Reactions of solids, 0 K

3 Li2O + 2 GaF3 → 6 LiF + Ga2O3
Formation energies (kJ/mol): Li2O -600.96; GaF3 -1135.12; LiF -619.85; Ga2O3 -1098.82.
ΔE = 6×(-619.85) + 1×(-1098.82) − 3×(-600.96) − 2×(-1135.12) ≈ -745 ± 30 kJ/mol

ZrF4 + HfS2 → ZrS2 + HfF4
Formation energies (kJ/mol): ZrF4 -1918.8; HfS2 -515.1; ZrS2 -504.4; HfF4 -1941.1.
ΔE = 1×(-504.4) + 1×(-1941.1) − 1×(-1918.8) − 1×(-515.1) ≈ -12 ± 18 kJ/mol

2 AgBr + MgSe → Ag2Se + MgBr2
Formation energies (kJ/mol): AgBr -93.9; MgSe -293.7; Ag2Se -41.4; MgBr2 -512.0.
ΔE = 1×(-41.4) + 1×(-512.0) − 2×(-93.9) − 1×(-293.7) ≈ -72 ± 17 kJ/mol

---

Relaxed crystal structures (±0.05 eV per atom)

Li7NiO4F2
Space group P1 (No. 1), 28 atoms in the conventional cell
Cell: a = 5.171 Å, b = 5.700 Å, c = 9.799 Å, α = 75.99 °, β = 82.51 °, γ = 65.48 °
Li ×1 at 0.9973 0.2424 0.7494; neighbours 2 F at 1.85–1.87 Å, 2 O at 1.90–1.96 Å
Li ×1 at 0.5076 0.3273 0.2533; neighbours 1 F at 1.81 Å, 3 O at 1.84–1.91 Å
Li ×1 at 0.4675 0.3485 0.6012; neighbours 1 F at 1.82 Å, 3 O at 1.89–2.02 Å
Li ×1 at 0.9985 0.6976 0.8582; neighbours 3 F at 1.86–2.35 Å, 2 O at 1.96–2.21 Å
Li ×1 at 0.9891 0.6200 0.5502; neighbours 3 O at 1.92–2.01 Å, 1 F at 1.94 Å
Li ×1 at 0.4887 0.0871 0.9006; neighbours 2 F at 1.82–1.88 Å, 2 O at 1.92–1.99 Å
Li ×1 at 0.9864 0.9909 0.3094; neighbours 4 O at 1.99–2.16 Å, 1 F at 2.24 Å
Li ×1 at 0.5169 0.6085 0.0167; neighbours 3 O at 2.01–2.09 Å, 2 F at 2.08–2.14 Å
Li ×1 at 0.9595 0.0480 0.5728; neighbours 3 O at 1.90–1.92 Å, 1 F at 1.93 Å
Li ×1 at 0.0599 0.4113 0.1126; neighbours 1 F at 1.90 Å, 3 O at 1.93–2.08 Å
Li ×1 at 0.4831 0.6089 0.3968; neighbours 3 O at 1.88–1.95 Å, 1 F at 1.91 Å
Li ×1 at 0.4354 0.7873 0.7222; neighbours 1 F at 1.85 Å, 2 O at 1.94–1.97 Å
Li ×1 at 0.9774 0.3881 0.3887; neighbours 4 O at 1.85–2.08 Å
Li ×1 at 0.5516 0.8974 0.2011; neighbours 1 F at 1.91 Å, 3 O at 1.93–2.01 Å
Ni ×1 at 0.9607 0.9992 0.0196; neighbours 3 O at 1.71–1.81 Å
Ni ×1 at 0.4589 0.0102 0.4640; neighbours 5 O at 1.88–2.02 Å
O ×1 at 0.2971 0.7473 0.5549; neighbours 5 Li at 1.88–2.02 Å, 1 Ni at 1.99 Å
O ×1 at 0.2522 0.1709 0.2814; neighbours 5 Li at 1.84–1.99 Å, 1 Ni at 2.02 Å
O ×1 at 0.2315 0.9326 0.8836; neighbours 1 Ni at 1.79 Å, 5 Li at 1.92–2.21 Å
O ×1 at 0.7611 0.7571 0.3821; neighbours 1 Ni at 1.88 Å, 5 Li at 1.92–2.06 Å
O ×1 at 0.7720 0.7895 0.0281; neighbours 1 Ni at 1.81 Å, 5 Li at 1.96–2.08 Å
O ×1 at 0.1818 0.2444 0.5685; neighbours 1 Ni at 1.89 Å, 5 Li at 1.89–1.99 Å
O ×1 at 0.8040 0.2433 0.1130; neighbours 1 Ni at 1.71 Å, 4 Li at 1.90–2.16 Å
O ×1 at 0.6752 0.2251 0.4328; neighbours 6 Li at 1.91–2.08 Å, 1 Ni at 1.93 Å
F ×1 at 0.7167 0.1233 0.7371; neighbours 5 Li at 1.82–2.35 Å
F ×1 at 0.3031 0.4079 0.9487; neighbours 4 Li at 1.82–2.14 Å
F ×1 at 0.8240 0.6018 0.7399; neighbours 4 Li at 1.85–1.94 Å
F ×1 at 0.3427 0.6840 0.2130; neighbours 5 Li at 1.81–2.24 Å
Volume 127.4 Å³ per formula unit, formation energy -29.86 eV per formula unit

Li2CrHPO5
Space group P-1 (No. 2), 20 atoms in the conventional cell
Cell: a = 5.444 Å, b = 5.501 Å, c = 7.120 Å, α = 74.71 °, β = 71.46 °, γ = 89.27 °
Li ×2 at 0.0952 0.4688 0.1956; neighbours 5 O at 1.93–2.40 Å
Li ×2 at 0.4332 0.7871 0.1769; neighbours 5 O at 1.96–2.42 Å
Cr ×1 at 0.0000 0.0000 0.0000; neighbours 4 O at 2.03 Å
Cr ×1 at 0.0000 0.0000 0.5000; neighbours 6 O at 2.03–2.39 Å
P ×2 at 0.3863 0.6849 0.7652; neighbours 4 O at 1.52–1.56 Å
H ×2 at 0.1134 0.2941 0.6323; neighbours 1 O at 0.97 Å
O ×2 at 0.0427 0.8090 0.2725; neighbours 1 H at 0.97 Å, 2 Li at 2.03–2.08 Å, 2 Cr at 2.03–2.11 Å
O ×2 at 0.2203 0.7471 0.6225; neighbours 1 P at 1.54 Å, 1 Li at 1.97 Å, 1 Cr at 2.03 Å
O ×2 at 0.3302 0.3410 0.3467; neighbours 1 P at 1.52 Å, 2 Li at 1.93–2.42 Å, 1 Cr at 2.39 Å
O ×2 at 0.2698 0.4297 0.9237; neighbours 1 P at 1.54 Å, 3 Li at 1.93–2.40 Å
O ×2 at 0.3650 0.8948 0.8789; neighbours 1 P at 1.56 Å, 2 Li at 1.96–2.20 Å, 1 Cr at 2.04 Å
Volume 97.2 Å³ per formula unit, formation energy -22.35 eV per formula unit